## Polymorphs of Fe2VSe4 (computed, from a machine-learned potential, ±1.1 kcal/mol)

a) P1, 148.2 Å³ per formula unit, energy above the lowest 26.6 kcal/mol; a = 4.888 Å, b = 5.853 Å, c = 6.372 Å, α = 116.2 °, β = 112.3 °, γ = 90.0 °
   V (0.428, 0.611, 0.286): 5 Se at 2.36–2.58 Å, 2 Fe at 2.77 Å
   Fe (0.643, 0.536, 0.715): 5 Se at 2.40–2.58 Å, 1 V at 2.77 Å
   Fe (0.234, 0.065, 0.508): 4 Se at 2.40–2.46 Å, 1 V at 2.77 Å
   Se (0.190, 0.483, 0.802): 3 Fe at 2.41–2.57 Å, 1 V at 2.58 Å
   Se (0.425, 0.198, 0.265): 1 V at 2.36 Å, 2 Fe at 2.44–2.46 Å
   Se (0.690, 0.950, 0.728): 2 Fe at 2.40–2.41 Å, 1 V at 2.41 Å
   Se (0.889, 0.657, 0.197): 2 Fe at 2.40–2.58 Å, 2 V at 2.52–2.56 Å

b) Imm2, 150.2 Å³ per formula unit, energy above the lowest 24.7 kcal/mol; a = 4.851 Å, b = 9.869 Å, c = 6.277 Å
   V (0.000, 0.000, 0.997): 5 Se at 2.29–2.56 Å
   Fe (0.500, 0.745, 0.763): 5 Se at 2.43–2.59 Å
   Se (0.500, 0.738, 0.376): 3 Fe at 2.43–2.53 Å, 1 V at 2.47 Å
   Se (0.500, 0.000, 0.864): 2 V at 2.56 Å, 2 Fe at 2.59 Å
   Se (0.000, 0.000, 0.362): 1 V at 2.29 Å, 2 Fe at 2.50 Å

c) C2/m, 124.9 Å³ per formula unit, energy above the lowest 3.6 kcal/mol; a = 12.915 Å, b = 3.463 Å, c = 6.265 Å, β = 116.9 °
   V (0.000, 0.000, 0.000): 6 Se at 2.50–2.53 Å
   Fe (0.744, 0.000, 0.690): 6 Se at 2.44–2.71 Å
   Se (0.637, 0.000, 0.974): 2 V at 2.53 Å, 3 Fe at 2.62–2.71 Å
   Se (0.894, 0.000, 0.552): 3 Fe at 2.44 Å, 1 V at 2.50 Å

d) Cm, 124.9 Å³ per formula unit, energy above the lowest 0.0 kcal/mol; a = 13.056 Å, b = 3.452 Å, c = 6.178 Å, β = 116.2 °
   V (0.256, 0.500, 0.808): 6 Se at 2.42–2.66 Å
   Fe (0.499, 0.000, 0.505): 6 Se at 2.47–2.58 Å
   Fe (0.244, 0.000, 0.186): 6 Se at 2.43–2.71 Å
   Se (0.361, 0.500, 0.525): 4 Fe at 2.54–2.62 Å, 1 V at 2.66 Å
   Se (0.139, 0.000, 0.479): 3 Fe at 2.58–2.71 Å, 2 V at 2.59 Å
   Se (0.393, 0.000, 0.051): 2 Fe at 2.43–2.52 Å, 2 V at 2.46 Å
   Se (0.109, 0.500, 0.948): 1 V at 2.42 Å, 3 Fe at 2.44–2.47 Å

e) Cm, 149.4 Å³ per formula unit, energy above the lowest 31.4 kcal/mol; a = 11.873 Å, b = 5.257 Å, c = 5.228 Å, β = 113.7 °
   V (0.673, 0.000, 0.657): 6 Se at 2.52–2.67 Å, 2 Fe at 2.57 Å
   Fe (0.316, 0.245, 0.084): 4 Se at 2.33–2.45 Å, 1 V at 2.57 Å, 1 Fe at 2.57 Å
   Se (0.410, 0.500, 0.863): 2 Fe at 2.33 Å, 1 V at 2.58 Å
   Se (0.442, 0.000, 0.467): 2 Fe at 2.35 Å, 1 V at 2.52 Å
   Se (0.667, 0.000, 0.161): 2 Fe at 2.38 Å, 2 V at 2.56–2.67 Å
   Se (0.676, 0.500, 0.684): 2 Fe at 2.45 Å, 2 V at 2.63 Å


## Polymorphs of Fe2W3O12 (±3 kcal/mol)

a) P-1, 243.9 Å³ per formula unit, energy above the lowest 7.2 kcal/mol
   Fe: 6 O at 1.91–2.07 Å
   W: 5 to 6 O at 1.70–2.73 Å
   O: 1 to 2 W at 1.70–2.73 Å, 0 to 2 Fe at 1.91–2.07 Å
b) P2_1/c, 272.5 Å³ per formula unit, energy above the lowest 0.0 kcal/mol
   Fe: 6 O at 1.95–2.03 Å
   W: 4 O at 1.76–1.78 Å
   O: 1 W at 1.76–1.78 Å, 1 Fe at 1.95–2.03 Å


## Polymorphs of Fe2Zr2F3 (±7 meV/atom)

1) P1, 95.6 Å³ per formula unit, relative energy 36 meV/atom
   Zr: 3 to 6 F at 2.13–2.49 Å
   Fe: 2 to 7 Fe at 2.28–3.11 Å, 0 to 1 F at 2.09 Å
   F: 2 to 4 Zr at 2.13–2.49 Å, 0 to 1 Fe at 2.09 Å

2) P1, 95.8 Å³ per formula unit, relative energy 0 meV/atom
   Zr: 2 to 5 F at 2.06–2.71 Å
   Fe: 2 to 4 Fe at 2.33–2.74 Å, 0 to 3 F at 2.10–2.28 Å
   F: 0 to 1 Fe at 2.10–2.28 Å, 1 to 3 Zr at 2.06–2.71 Å


## Polymorphs of Fe3B7BrO13

A) F-43c, 221.5 Å³ per formula unit, energy above the lowest 8 meV/atom; a = 12.101 Å
   Fe: 4 O at 2.06 Å, 2 Br at 3.03 Å
   B: 4 O at 1.43–1.67 Å
   Br: 6 Fe at 3.03 Å
   O: 2 to 4 B at 1.43–1.67 Å, 0 to 1 Fe at 2.06 Å
B) R3c, 224.0 Å³ per formula unit, energy above the lowest 0 meV/atom; a = 8.594 Å, c = 21.009 Å
   Fe: 4 O at 2.01–2.12 Å, 1 Br at 2.66 Å
   B: 3 to 4 O at 1.37–1.55 Å
   Br: 3 Fe at 2.66 Å
   O: 2 to 3 B at 1.37–1.55 Å, 0 to 1 Fe at 2.01–2.12 Å


## Polymorphs of Fe3B7IO13 (±4 kcal/mol)

1) Pca2_1, 226.2 Å³ per formula unit, relative energy 0.0 kcal/mol; a = 8.617 Å, b = 8.617 Å, c = 12.189 Å
   Fe: 4 O at 2.01–2.13 Å, 2 I at 2.83–3.26 Å
   B: 3 to 4 O at 1.37–1.56 Å
   I: 6 Fe at 2.83–3.26 Å
   O: 2 to 3 B at 1.37–1.56 Å, 0 to 1 Fe at 2.01–2.13 Å

2) R3c, 232.2 Å³ per formula unit, relative energy 84.4 kcal/mol; a = 8.803 Å, c = 20.763 Å
   Fe: 4 O at 1.97–2.18 Å, 2 I at 3.02–3.13 Å
   B: 3 to 4 O at 1.36–1.51 Å, 0 to 1 B at 1.97 Å
   I: 6 Fe at 3.02–3.13 Å
   O: 2 to 3 B at 1.36–1.51 Å, 0 to 1 Fe at 1.97–2.18 Å

3) R3c, 226.3 Å³ per formula unit, relative energy 0.0 kcal/mol; a = 8.614 Å, c = 21.133 Å
   Fe: 4 O at 2.01–2.13 Å, 2 I at 2.83–3.26 Å
   B: 3 to 4 O at 1.37–1.55 Å
   I: 6 Fe at 2.83–3.26 Å
   O: 2 to 3 B at 1.37–1.55 Å, 0 to 1 Fe at 2.01–2.13 Å

4) F-43c, 223.5 Å³ per formula unit, relative energy 1.8 kcal/mol; a = 12.138 Å
   Fe: 4 O at 2.07 Å, 2 I at 3.03 Å
   B: 4 O at 1.43–1.67 Å
   I: 6 Fe at 3.03 Å
   O: 2 to 4 B at 1.43–1.67 Å, 0 to 1 Fe at 2.07 Å


## Polymorphs of Fe3C (±0.6 kcal/mol)

A) C2/m, 38.4 Å³ per formula unit, energy above the lowest 10.1 kcal/mol; a = 8.240 Å, b = 2.692 Å, c = 14.224 Å, β = 103.5 °
   Fe (0.246, 0.000, 0.786): 3 C at 2.05–2.54 Å, 11 Fe at 2.49–2.72 Å
   Fe (0.937, 0.000, 0.705): 2 C at 1.96 Å, 10 Fe at 2.40–2.69 Å
   Fe (0.873, 0.000, 0.529): 3 C at 2.01–2.27 Å, 11 Fe at 2.41–2.69 Å
   Fe (0.127, 0.500, 0.624): 3 C at 2.02–2.62 Å, 12 Fe at 2.53–2.69 Å
   Fe (0.024, 0.000, 0.878): 3 C at 2.02–2.62 Å, 11 Fe at 2.40–2.72 Å
   Fe (0.347, 0.000, 0.968): 3 C at 1.95–2.22 Å, 11 Fe at 2.43–2.69 Å
   C (0.210, 0.500, 0.887): 8 Fe at 1.95–2.62 Å
   C (0.307, 0.000, 0.618): 9 Fe at 1.96–2.62 Å

B) Pnma, 37.8 Å³ per formula unit, energy above the lowest 0.0 kcal/mol; a = 5.086 Å, b = 6.611 Å, c = 4.495 Å
   Fe (0.035, 0.250, 0.842): 2 C at 1.97 Å, 12 Fe at 2.48–2.68 Å
   Fe (0.176, 0.065, 0.336): 3 C at 2.01–2.33 Å, 11 Fe at 2.44–2.68 Å
   C (0.876, 0.250, 0.441): 8 Fe at 1.97–2.33 Å

C) I4/mmm, 40.5 Å³ per formula unit, energy above the lowest 13.1 kcal/mol; a = 2.837 Å, c = 10.053 Å
   Fe (0.500, 0.500, 0.500): 4 C at 2.01 Å, 14 Fe at 2.72–3.18 Å
   Fe (0.000, 0.000, 0.317): 1 C at 1.84 Å, 13 Fe at 2.41–3.18 Å
   C (0.500, 0.500, 0.000): 6 Fe at 1.84–2.01 Å

D) Pmmn, 40.7 Å³ per formula unit, energy above the lowest 7.2 kcal/mol; a = 3.924 Å, b = 7.665 Å, c = 2.706 Å; origin choice 2
   Fe (0.750, 0.576, 0.328): 2 C at 1.90 Å, 13 Fe at 2.46–3.34 Å
   Fe (0.750, 0.250, 0.148): 2 C at 1.96 Å, 14 Fe at 2.54–3.34 Å
   C (0.250, 0.250, 0.173): 6 Fe at 1.90–1.96 Å